# Crystal structures (computed, ±5 kJ/mol per atom)

CaH16C4N8Cl2O4
Space group P2_1/c (No. 14), 70 atoms in the conventional cell
Cell: a = 8.113 Å, b = 12.500 Å, c = 7.640 Å, β = 113.76 °
Ca ×2 at 0.5000 0.5000 0.5000
H ×4 at 0.2347 0.5049 0.9458
H ×4 at 0.4454 0.7476 0.9416
H ×4 at 0.3296 0.6733 0.0494
H ×4 at 0.9466 0.5800 0.6776
H ×4 at 0.0608 0.6998 0.6935
H ×4 at 0.6819 0.8333 0.3647
H ×4 at 0.9123 0.8440 0.5133
H ×4 at 0.2956 0.4450 0.7725
C ×4 at 0.3745 0.5988 0.8344
C ×4 at 0.7953 0.6984 0.5096
N ×4 at 0.2872 0.5101 0.8464
N ×4 at 0.3711 0.6829 0.9421
N ×4 at 0.9512 0.6538 0.6261
N ×4 at 0.7968 0.8012 0.4626
Cl ×4 at 0.1846 0.5705 0.2143
O ×4 at 0.4523 0.6053 0.7219
O ×4 at 0.6515 0.6445 0.4423
Volume 354.6 Å³ per formula unit, formation energy -2465 kJ/mol

LiEu3SiCl3O4
Space group Pmna (No. 53), 48 atoms in the conventional cell
Cell: a = 9.363 Å, b = 6.954 Å, c = 13.524 Å
Li ×2 at 0.5000 0.0000 0.5000
Li ×2 at 0.5000 0.0000 0.0000
Eu ×4 at 0.7401 0.5000 0.5000
Eu ×4 at 0.0000 0.7214 0.6913
Eu ×4 at 0.2500 0.1682 0.7500
Si ×4 at 0.5000 0.2933 0.8885
Cl ×4 at 0.0000 0.2977 0.8934
Cl ×8 at 0.6826 0.1654 0.3741
O ×4 at 0.5000 0.7239 0.9917
O ×4 at 0.5000 0.0782 0.8405
O ×8 at 0.6392 0.5868 0.1496
Volume 220.1 Å³ per formula unit, formation energy -3548 kJ/mol

Au2ZnCd
Space group I4/mmm (No. 139), 8 atoms in the conventional cell
Cell: a = 4.438 Å, c = 6.805 Å
Zn ×2 at 0.5000 0.5000 0.5000
Cd ×2 at 0.5000 0.5000 0.0000
Au ×4 at 0.0000 0.5000 0.2500
Volume 67.0 Å³ per formula unit, formation energy -75 kJ/mol

PbV2UO9
Space group P2_1/c (No. 14), 52 atoms in the conventional cell
Cell: a = 6.902 Å, b = 9.647 Å, c = 13.362 Å, β = 119.20 °
U ×4 at 0.7688 0.0066 0.2283
V ×4 at 0.1851 0.7253 0.9664
V ×4 at 0.7400 0.0374 0.8308
Pb ×4 at 0.6616 0.6921 0.9640
O ×4 at 0.1268 0.6426 0.5446
O ×4 at 0.0664 0.3477 0.1247
O ×4 at 0.3284 0.3838 0.3877
O ×4 at 0.5056 0.3851 0.2303
O ×4 at 0.7047 0.1977 0.1107
O ×4 at 0.1177 0.6289 0.1564
O ×4 at 0.0918 0.0084 0.2227
O ×4 at 0.3823 0.0973 0.1399
O ×4 at 0.3694 0.8951 0.5392
Volume 194.2 Å³ per formula unit, formation energy -3125 kJ/mol